# Crystal structure (computed, from a machine-learned potential, ±0.05 eV/atom)

### Ho2TcZn
Space group Fm-3m (No. 225), 16 atoms in the conventional cell
Cell: a = 6.886 Å
Ho ×8 at 0.2500 0.2500 0.7500
Zn ×4 at 0.0000 0.0000 0.5000
Tc ×4 at 0.0000 0.0000 0.0000
Volume 81.6 Å³ per formula unit, formation energy -0.173 eV/atom